Crystal structures (calculated, machine-learned potential, ±0.05 eV per atom)

### LaWN3
Space group C2/c (No. 15), 40 atoms in the conventional cell
Cell: a = 10.820 Å, b = 10.032 Å, c = 6.268 Å, β = 107.50 °
La ×4 at 0.0000 0.0926 0.7500
La ×4 at 0.0000 0.3165 0.2500
W ×8 at 0.7910 0.4101 0.7450
N ×8 at 0.1483 0.4750 0.0005
N ×8 at 0.8655 0.2564 0.8573
N ×8 at 0.3854 0.3881 0.8456
Volume 81.1 Å³ per formula unit, formation energy -4.62 eV per formula unit

### NaLa
Space group P-6m2 (No. 187), 2 atoms in the conventional cell
Cell: a = 3.597 Å, c = 6.440 Å
Na ×1 at 0.0000 0.0000 0.0000
La ×1 at 0.3333 0.6667 0.5000
Volume 72.1 Å³ per formula unit, formation energy 0.36 eV per formula unit
Same arrangement of atoms: LiPa, CsEu, PtAg, NaAc

### NaLaNb2O7
Space group I-4m2 (No. 119), 22 atoms in the conventional cell
Cell: a = 3.881 Å, c = 21.151 Å
Na ×2 at 0.5000 0.5000 0.5000
La ×2 at 0.5000 0.0000 0.7500
Nb ×4 at 0.5000 0.0000 0.3561
O ×4 at 0.5000 0.5000 0.6632
O ×4 at 0.0000 0.0000 0.6645
O ×4 at 0.5000 0.0000 0.4398
O ×2 at 0.0000 0.5000 0.7500
Volume 159.3 Å³ per formula unit, formation energy -33.66 eV per formula unit
Same arrangement of atoms: AgLaTa2O7

### NaLaNb2O6
Space group Fm-3m (No. 225), 40 atoms in the conventional cell
Cell: a = 7.974 Å
Na ×4 at 0.5000 0.5000 0.0000
La ×4 at 0.5000 0.5000 0.5000
Nb ×8 at 0.2500 0.2500 0.2500
O ×24 at 0.2500 0.2500 0.5000
Volume 126.8 Å³ per formula unit, formation energy -29.06 eV per formula unit
Same arrangement of atoms: NaLaRu2O6, BaSrMo2O6, NaPrNb2O6, KInW2O6

### Na2La3Nb5P12O48
Space group P1 (No. 1), 210 atoms in the conventional cell
Cell: a = 8.681 Å, b = 14.815 Å, c = 23.509 Å, α = 89.16 °, β = 89.47 °, γ = 89.92 °
Na: neighbours 4 to 7 O at 2.17–2.99 Å
La: neighbours 6 to 8 O at 2.30–3.40 Å
Nb: neighbours 6 O at 1.89–2.11 Å
P: neighbours 4 O at 1.46–1.60 Å
O: neighbours 1 P at 1.46–1.60 Å, 0 to 2 La at 2.30–3.40 Å, 0 to 1 Na at 2.17–2.99 Å, 0 to 1 Nb at 1.89–2.11 Å
Volume 1007.6 Å³ per formula unit, formation energy -194.99 eV per formula unit

### NaLa2Nb2P5SO24
Space group P1 (No. 1), 105 atoms in the conventional cell
Cell: a = 8.619 Å, b = 8.665 Å, c = 23.057 Å, α = 87.78 °, β = 88.49 °, γ = 62.40 °
Na: neighbours 5 to 6 O at 2.19–2.99 Å
La: neighbours 6 to 8 O at 2.31–3.28 Å
Nb: neighbours 6 O at 1.86–2.19 Å
P: neighbours 4 O at 1.47–1.61 Å
S: neighbours 4 O at 1.43–1.53 Å
O: neighbours 0 to 1 P at 1.47–1.61 Å, 0 to 1 Nb at 1.86–2.19 Å, 0 to 2 La at 2.31–3.28 Å, 0 to 1 S at 1.43–1.53 Å, 0 to 1 Na at 2.19–2.99 Å
Volume 508.2 Å³ per formula unit, formation energy -95.10 eV per formula unit

### NaLa3NbP3S3O24
Space group P1 (No. 1), 105 atoms in the conventional cell
Cell: a = 8.876 Å, b = 8.880 Å, c = 23.667 Å, α = 88.36 °, β = 88.81 °, γ = 60.32 °
Na: neighbours 5 to 7 O at 2.28–2.98 Å
La: neighbours 6 to 8 O at 2.28–3.17 Å
Nb: neighbours 6 O at 1.87–2.10 Å
P: neighbours 4 O at 1.50–1.61 Å
S: neighbours 4 O at 1.45–1.53 Å
O: neighbours 0 to 1 S at 1.45–1.53 Å, 0 to 2 La at 2.28–3.17 Å, 0 to 1 P at 1.50–1.61 Å, 0 to 1 Na at 2.28–2.98 Å, 0 to 1 Nb at 1.87–2.10 Å
Volume 539.9 Å³ per formula unit, formation energy -90.96 eV per formula unit

### Na3La3NbP5SO24
Space group P1 (No. 1), 111 atoms in the conventional cell
Cell: a = 8.702 Å, b = 8.738 Å, c = 23.624 Å, α = 89.51 °, β = 89.49 °, γ = 61.30 °
Na: neighbours 5 to 9 O at 2.16–3.04 Å
La: neighbours 7 to 8 O at 2.25–3.34 Å
Nb: neighbours 6 O at 1.85–2.16 Å
P: neighbours 4 O at 1.50–1.62 Å
S: neighbours 4 O at 1.44–1.51 Å
O: neighbours 0 to 1 P at 1.50–1.62 Å, 0 to 2 La at 2.25–3.34 Å, 0 to 2 Na at 2.16–3.04 Å, 0 to 1 S at 1.44–1.51 Å, 0 to 1 Nb at 1.85–2.16 Å
Volume 525.1 Å³ per formula unit, formation energy -104.60 eV per formula unit